## Solid-state reactions, energies at 0 K (computed, machine-learned potential)

3 Na2Se + 2 NdN -> 2 Na3N + Nd2Se3   805 ± 40 kJ/mol
3 Li2Te + Sr3N2 -> 2 Li3N + 3 SrTe   -177 ± 50 kJ/mol
2 Li3N + 3 SrI2 -> 6 LiI + Sr3N2   120 ± 60 kJ/mol

3 BaSe + La2S3 = 3 BaS + La2Se3   13 ± 8 kcal/mol
Cs2O + CaBr2 = 2 CsBr + CaO   -101 ± 2 kcal/mol
Be3N2 + 3 CaBr2 = 3 BeBr2 + Ca3N2   274 ± 11 kcal/mol
BeS + SrBr2 = BeBr2 + SrS   32 ± 3 kcal/mol
Ag2S + ZnBr2 = 2 AgBr + ZnS   -9 ± 3 kcal/mol
3 K2Se + 2 AlCl3 = 6 KCl + Al2Se3   -143 ± 12 kcal/mol
2 Na3N + Y2S3 = 3 Na2S + 2 YN   -201 ± 10 kcal/mol
2 La2O3 + 3 HfTe2 = 2 La2Te3 + 3 HfO2   -164 ± 13 kcal/mol